## Crystal structures (computed, from a machine-learned potential, ±3 kJ/mol per atom)

### MgFe4O4F4
Space group Pm (No. 6), 13 atoms in the conventional cell
Cell: a = 6.086 Å, b = 3.164 Å, c = 8.328 Å, β = 90.05 °
Mg ×1 at 0.7466 0.0000 0.7483; neighbours 1 O at 2.01 Å, 5 F at 2.01 Å
Fe ×1 at 0.0117 0.0000 0.1272; neighbours 3 O at 1.81–1.86 Å, 1 F at 1.98 Å
Fe ×1 at 0.5115 0.0000 0.3734; neighbours 3 O at 1.84–1.87 Å, 1 F at 1.95 Å
Fe ×1 at 0.4449 0.5000 0.0181; neighbours 3 O at 1.95–2.00 Å, 3 F at 2.05–2.43 Å
Fe ×1 at 0.9750 0.5000 0.4798; neighbours 3 O at 1.97–2.10 Å, 3 F at 2.08–2.21 Å
O ×1 at 0.5019 0.5000 0.2544; neighbours 3 Fe at 1.87–2.00 Å
O ×1 at 0.2592 0.0000 0.0079; neighbours 3 Fe at 1.81–1.95 Å
O ×1 at 0.7522 0.0000 0.5075; neighbours 3 Fe at 1.84–2.10 Å, 1 Mg at 2.01 Å
O ×1 at 0.9881 0.5000 0.2431; neighbours 3 Fe at 1.86–1.97 Å
F ×1 at 0.9530 0.5000 0.7286; neighbours 2 Mg at 2.03 Å, 1 Fe at 2.08 Å
F ×1 at 0.7462 0.0000 0.9900; neighbours 3 Fe at 1.98–2.43 Å, 1 Mg at 2.01 Å
F ×1 at 0.2283 0.0000 0.4830; neighbours 3 Fe at 1.95–2.21 Å
F ×1 at 0.5457 0.5000 0.7831; neighbours 2 Mg at 2.02 Å, 1 Fe at 2.05 Å
Volume 160.3 Å³ per formula unit, formation energy -2768 kJ/mol

### Te2Cl
Space group Pnma (No. 62), 24 atoms in the conventional cell
Cell: a = 14.859 Å, b = 3.950 Å, c = 12.265 Å
Te ×4 at 0.0915 0.2500 0.5734; neighbours 3 Te at 2.83–2.93 Å
Te ×4 at 0.1754 0.2500 0.1902; neighbours 2 Te at 2.80 Å, 2 Cl at 2.88 Å
Te ×4 at 0.4242 0.2500 0.2374; neighbours 2 Cl at 2.78 Å, 2 Te at 2.83 Å
Te ×4 at 0.2859 0.2500 0.5347; neighbours 3 Te at 2.80–2.93 Å
Cl ×4 at 0.0518 0.2500 0.8945; neighbours 2 Te at 2.78 Å
Cl ×4 at 0.3493 0.2500 0.8584; neighbours 2 Te at 2.88 Å
Volume 90.0 Å³ per formula unit, formation energy -79 kJ/mol

### K2BaNiN6O12
Space group Fm-3 (No. 202), 88 atoms in the conventional cell
Cell: a = 10.666 Å
K ×8 at 0.2500 0.2500 0.2500; neighbours 12 O at 3.11 Å
Ba ×4 at 0.0000 0.0000 0.0000; neighbours 12 O at 2.83 Å
Ni ×4 at 0.0000 0.0000 0.5000; neighbours 6 N at 2.06 Å
N ×24 at 0.0000 0.0000 0.3068; neighbours 2 O at 1.25 Å, 1 Ni at 2.06 Å
O ×48 at 0.7539 0.1000 0.0000; neighbours 1 N at 1.25 Å, 1 Ba at 2.83 Å, 2 K at 3.11 Å
Volume 303.4 Å³ per formula unit, formation energy -1921 kJ/mol
Same arrangement of atoms: K2CaNiN6O12

---

## Crystal structures (±5 kJ/mol per atom)

MgCuTi3O8
Space group P1 (No. 1), 13 atoms in the conventional cell
Cell: a = 3.833 Å, b = 3.930 Å, c = 9.413 Å, α = 90.85 °, β = 90.42 °, γ = 90.07 °
Mg ×1 at 0.9883 0.0007 0.5473; neighbours 5 O at 1.96–2.24 Å
Ti ×1 at 0.9715 0.0400 0.0022; neighbours 6 O at 1.85–2.13 Å, 1 Ti at 2.90 Å
Ti ×1 at 0.0718 0.5103 0.7715; neighbours 6 O at 1.71–2.15 Å, 1 Ti at 2.90 Å
Ti ×1 at 0.4891 0.9386 0.2378; neighbours 6 O at 1.74–2.21 Å
Cu ×1 at 0.4966 0.4957 0.4792; neighbours 5 O at 1.96–2.05 Å
O ×1 at 0.0071 0.0085 0.7854; neighbours 3 Ti at 1.98–2.05 Å, 1 Mg at 2.24 Å
O ×1 at 0.4910 0.4991 0.2617; neighbours 2 Ti at 1.74–2.21 Å, 1 Cu at 2.05 Å
O ×1 at 0.0001 0.5005 0.5540; neighbours 2 Mg at 1.96 Å, 2 Cu at 2.03–2.05 Å, 1 Ti at 2.06 Å
O ×1 at 0.4895 0.9934 0.0330; neighbours 3 Ti at 1.88–2.01 Å
O ×1 at 0.4923 0.9976 0.4612; neighbours 2 Cu at 1.96–1.98 Å, 2 Mg at 2.06–2.10 Å, 1 Ti at 2.11 Å
O ×1 at 0.9994 0.5029 0.9738; neighbours 3 Ti at 1.85–2.13 Å
O ×1 at 0.5142 0.5074 0.7474; neighbours 2 Ti at 1.71–2.15 Å
O ×1 at 0.9890 0.0053 0.2080; neighbours 3 Ti at 1.94 Å
Volume 141.8 Å³ per formula unit, formation energy -3462 kJ/mol

---

Eu3Ge5
Space group Cmcm (No. 63), 32 atoms in the conventional cell
Cell: a = 9.675 Å, b = 7.908 Å, c = 9.750 Å
Eu ×8 at 0.2063 0.5000 0.0000; neighbours 10 Ge at 3.12–3.34 Å, 9 Eu at 3.93–4.88 Å
Eu ×4 at 0.5000 0.6519 0.2500; neighbours 9 Ge at 3.05–3.43 Å, 8 Eu at 3.93–4.18 Å
Ge ×8 at 0.6916 0.7127 0.7500; neighbours 3 Ge at 2.62 Å, 6 Eu at 3.12–3.43 Å
Ge ×4 at 0.5000 0.0519 0.2500; neighbours 4 Ge at 2.63–2.73 Å, 5 Eu at 3.16 Å
Ge ×8 at 0.5000 0.3059 0.0608; neighbours 3 Ge at 2.62–2.73 Å, 6 Eu at 3.05–3.30 Å
Volume 186.5 Å³ per formula unit, formation energy -494 kJ/mol

---

BCl
Space group Pa-3 (No. 205), 96 atoms in the conventional cell
Cell: a = 12.258 Å
B ×24 at 0.9027 0.5803 0.9382; neighbours 1 Cl at 1.74 Å, 5 B at 1.81–1.83 Å
B ×24 at 0.5359 0.8656 0.0250; neighbours 1 Cl at 1.75 Å, 5 B at 1.81–1.83 Å
Cl ×24 at 0.8029 0.6606 0.8775; neighbours 1 B at 1.74 Å
Cl ×24 at 0.5706 0.7295 0.0489; neighbours 1 B at 1.75 Å
Volume 38.4 Å³ per formula unit, formation energy -135 kJ/mol

---

CdBr2
Space group R-3m (No. 166), 9 atoms in the conventional cell
Cell: a = 3.957 Å, c = 18.769 Å
Cd ×3 at 0.6667 0.3333 0.3333; neighbours 6 Br at 2.76 Å
Br ×6 at 0.6667 0.3333 0.0826; neighbours 3 Cd at 2.76 Å
Volume 84.9 Å³ per formula unit, formation energy -305 kJ/mol